## Crystal structure (computed, ±0.7 kcal/mol per atom)

Li3Fe9O5F11
Space group P1 (No. 1), 28 atoms in the conventional cell
Cell: a = 5.865 Å, b = 6.015 Å, c = 10.071 Å, α = 80.44 °, β = 81.64 °, γ = 62.99 °
Li ×1 at 0.3947 0.9568 0.1987; neighbours 5 F at 1.93–2.05 Å
Li ×1 at 0.9464 0.4202 0.1968; neighbours 5 F at 1.95–2.09 Å, 1 O at 2.39 Å
Li ×1 at 0.1704 0.1995 0.4309; neighbours 5 F at 1.88–2.24 Å, 1 O at 2.08 Å
Fe ×1 at 0.6717 0.6898 0.9432; neighbours 2 O at 1.92–2.04 Å, 4 F at 2.05–2.23 Å
Fe ×1 at 0.4537 0.9264 0.6979; neighbours 4 O at 2.02–2.24 Å, 2 F at 2.16–2.18 Å
Fe ×1 at 0.9586 0.9955 0.9602; neighbours 2 O at 1.95–2.27 Å, 3 F at 2.00–2.19 Å
Fe ×1 at 0.9207 0.4466 0.6880; neighbours 3 O at 2.01–2.08 Å, 3 F at 2.14–2.23 Å
Fe ×1 at 0.9313 0.9551 0.6799; neighbours 3 O at 1.94–2.10 Å, 3 F at 2.20–2.32 Å
Fe ×1 at 0.8884 0.8457 0.3844; neighbours 2 O at 1.90–2.01 Å, 2 F at 2.00–2.14 Å
Fe ×1 at 0.4140 0.3528 0.8715; neighbours 2 O at 1.88–1.92 Å, 2 F at 1.99–2.12 Å
Fe ×1 at 0.4372 0.5069 0.4601; neighbours 4 F at 1.96–2.15 Å, 1 O at 2.11 Å
Fe ×1 at 0.4215 0.4453 0.1889; neighbours 1 O at 1.92 Å, 5 F at 2.06–2.16 Å
O ×1 at 0.7971 0.7909 0.5837; neighbours 4 Fe at 1.94–2.05 Å
O ×1 at 0.6457 0.0218 0.8414; neighbours 5 Fe at 1.88–2.27 Å
O ×1 at 0.5735 0.5712 0.8061; neighbours 4 Fe at 1.92–2.08 Å
O ×1 at 0.0934 0.0949 0.7845; neighbours 4 Fe at 1.95–2.03 Å
O ×1 at 0.1602 0.5381 0.3360; neighbours 3 Fe at 1.90–2.11 Å, 2 Li at 2.08–2.39 Å
F ×1 at 0.0553 0.5953 0.8339; neighbours 4 Fe at 1.99–2.32 Å
F ×1 at 0.2881 0.8430 0.5433; neighbours 3 Fe at 2.07–2.22 Å, 1 Li at 2.11 Å
F ×1 at 0.3072 0.2902 0.5799; neighbours 3 Fe at 1.96–2.21 Å, 1 Li at 2.05 Å
F ×1 at 0.6067 0.6021 0.2903; neighbours 2 Li at 1.97–2.05 Å, 2 Fe at 1.98–2.16 Å
F ×1 at 0.3123 0.8005 0.0653; neighbours 1 Li at 1.99 Å, 3 Fe at 2.15–2.19 Å
F ×1 at 0.8053 0.3049 0.5419; neighbours 1 Li at 2.13 Å, 3 Fe at 2.14–2.20 Å
F ×1 at 0.7667 0.3250 0.0719; neighbours 1 Li at 2.05 Å, 3 Fe at 2.07–2.23 Å
F ×1 at 0.8308 0.7731 0.0846; neighbours 2 Fe at 2.00–2.05 Å, 1 Li at 2.09 Å
F ×1 at 0.0628 0.0872 0.2993; neighbours 3 Li at 1.88–1.95 Å, 1 Fe at 2.14 Å
F ×1 at 0.5525 0.0857 0.3120; neighbours 2 Fe at 2.00–2.16 Å, 2 Li at 2.00–2.24 Å
F ×1 at 0.2835 0.2855 0.0752; neighbours 2 Li at 2.03–2.06 Å, 2 Fe at 2.06–2.12 Å
Volume 311.1 Å³ per formula unit, formation energy -1387 kcal/mol